MgSc2Ir polymorphs (calculated, machine-learned potential, ±0.6 kcal/mol)

1) P4/mmm, 73.7 Å³ per formula unit, energy above the lowest 7.0 kcal/mol; a = 4.672 Å, c = 3.375 Å
   Mg (0.000, 0.000, 0.500): 8 Sc at 2.88 Å, 4 Ir at 3.30 Å, 2 Mg at 3.37 Å
   Sc (0.500, 0.000, 0.000): 4 Ir at 2.88 Å, 4 Mg at 2.88 Å, 6 Sc at 3.30–3.37 Å
   Ir (0.500, 0.500, 0.500): 8 Sc at 2.88 Å, 4 Mg at 3.30 Å, 2 Ir at 3.37 Å

2) Fm-3m, 73.4 Å³ per formula unit, energy above the lowest 0.0 kcal/mol; a = 6.646 Å
   Mg (0.500, 0.500, 0.000): 8 Sc at 2.88 Å, 6 Ir at 3.32 Å
   Sc (0.250, 0.750, 0.750): 4 Ir at 2.88 Å, 4 Mg at 2.88 Å, 6 Sc at 3.32 Å
   Ir (0.000, 0.000, 0.500): 8 Sc at 2.88 Å, 6 Mg at 3.32 Å

---

Mixtures of solids and their lowest-energy products at 0 K

IrSe2 + Ho2Se3: no products of lower energy found
H2S + Y2S3: no products of lower energy found
RuSe2 + Cu: no products of lower energy found

---

3 IrSe2 + 4 Gd = 3 Ir + 2 Gd2Se3   -419 ± 11 kcal/mol
2 SbBr3 + 3 Sn = 2 Sb + 3 SnBr2   -53 ± 5 kcal/mol
SrI2 + CoI2: no products of lower energy found
OsBr4 + Au: no products of lower energy found